Crystal structures (calculated, ±0.03 eV per atom)

CaPO4
Space group P-1 (No. 2), 24 atoms in the conventional cell
Cell: a = 6.653 Å, b = 6.946 Å, c = 7.052 Å, α = 80.21 °, β = 81.76 °, γ = 89.24 °
Ca ×2 at 0.5773 0.6781 0.2673; neighbours 7 O at 2.34–2.67 Å
Ca ×2 at 0.1448 0.8092 0.6530; neighbours 8 O at 2.32–2.62 Å
P ×2 at 0.6132 0.8091 0.7025; neighbours 4 O at 1.50–1.55 Å
P ×2 at 0.0526 0.6958 0.2111; neighbours 4 O at 1.51–1.56 Å
O ×2 at 0.6209 0.7370 0.9214; neighbours 1 P at 1.55 Å, 1 Ca at 2.38 Å
O ×2 at 0.5033 0.6633 0.6132; neighbours 1 P at 1.52 Å, 3 Ca at 2.40–2.58 Å
O ×2 at 0.8138 0.8760 0.5848; neighbours 1 P at 1.50 Å, 2 Ca at 2.34–2.51 Å
O ×2 at 0.4647 0.9769 0.7352; neighbours 1 P at 1.54 Å, 2 Ca at 2.41–2.62 Å
O ×2 at 0.1262 0.7283 0.9916; neighbours 1 P at 1.53 Å, 1 Ca at 2.34 Å
O ×2 at 0.9041 0.5266 0.2802; neighbours 1 P at 1.51 Å, 2 Ca at 2.32–2.41 Å
O ×2 at 0.9226 0.8854 0.2008; neighbours 1 P at 1.56 Å, 2 Ca at 2.52–2.67 Å
O ×2 at 0.2227 0.6983 0.3309; neighbours 1 P at 1.51 Å, 2 Ca at 2.34–2.50 Å
Volume 79.4 Å³ per formula unit, formation energy -15.62 eV per formula unit

---

Ca3P2O8
Space group P2_1/c (No. 14), 312 atoms in the conventional cell
Cell: a = 12.848 Å, b = 27.103 Å, c = 12.827 Å, β = 107.73 °
Ca: neighbours 6 to 9 O at 2.22–3.15 Å
P: neighbours 4 O at 1.51–1.56 Å
O: neighbours 1 P at 1.51–1.56 Å, 2 to 4 Ca at 2.22–3.15 Å
Volume 177.3 Å³ per formula unit, formation energy -42.32 eV per formula unit

---

Ca3P2O8
Space group R3 (No. 146), 273 atoms in the conventional cell
Cell: a = 10.395 Å, c = 37.169 Å
Ca ×3 at 0.3333 0.6667 0.9019; neighbours 6 O at 2.23–2.26 Å
Ca ×9 at 0.1763 0.3867 0.9680; neighbours 8 O at 2.31–2.79 Å
Ca ×9 at 0.4592 0.5085 0.7294; neighbours 8 O at 2.35–2.70 Å
Ca ×9 at 0.2860 0.1580 0.7995; neighbours 8 O at 2.35–2.74 Å
Ca ×9 at 0.4688 0.5269 0.8335; neighbours 8 O at 2.31–3.08 Å
Ca ×9 at 0.4065 0.1923 0.8928; neighbours 9 O at 2.38–2.86 Å
Ca ×9 at 0.3931 0.1922 0.9997; neighbours 8 O at 2.33–2.89 Å
Ca ×3 at 0.0000 0.0000 0.7346; neighbours 6 O at 2.26–2.27 Å
Ca ×3 at 0.0000 0.0000 0.9232; neighbours 6 O at 2.38–2.66 Å
P ×3 at 0.0000 0.0000 0.9998; neighbours 4 O at 1.51–1.55 Å
P ×9 at 0.1297 0.3015 0.8688; neighbours 4 O at 1.52–1.56 Å
P ×9 at 0.3518 0.1938 0.7015; neighbours 4 O at 1.52–1.55 Å
P ×3 at 0.6667 0.3333 0.8362; neighbours 4 O at 1.54 Å
P ×9 at 0.4843 0.4708 0.9335; neighbours 4 O at 1.52–1.54 Å
P ×9 at 0.6526 0.8057 0.7673; neighbours 4 O at 1.53 Å
O ×3 at 0.3333 0.6667 0.7070; neighbours 1 P at 1.51 Å, 3 Ca at 2.70 Å
O ×9 at 0.2345 0.7636 0.8650; neighbours 1 P at 1.55 Å, 3 Ca at 2.23–2.52 Å
O ×9 at 0.0749 0.2504 0.9080; neighbours 1 P at 1.56 Å, 3 Ca at 2.38–2.67 Å
O ×9 at 0.1518 0.5868 0.9438; neighbours 1 P at 1.54 Å, 3 Ca at 2.26–2.40 Å
O ×9 at 0.3954 0.3390 0.6805; neighbours 1 P at 1.55 Å, 3 Ca at 2.31–2.52 Å
O ×9 at 0.4270 0.1075 0.6888; neighbours 1 P at 1.53 Å, 3 Ca at 2.36–2.89 Å
O ×9 at 0.3803 0.2371 0.7411; neighbours 1 P at 1.52 Å, 2 Ca at 2.36–2.55 Å
O ×9 at 0.3544 0.9516 0.7796; neighbours 1 P at 1.53 Å, 3 Ca at 2.35–2.68 Å
O ×9 at 0.3053 0.4261 0.7858; neighbours 1 P at 1.53 Å, 3 Ca at 2.31–2.74 Å
O ×9 at 0.2095 0.2209 0.8560; neighbours 1 P at 1.52 Å, 3 Ca at 2.45–3.08 Å
O ×9 at 0.2828 0.0088 0.8476; neighbours 1 P at 1.54 Å, 3 Ca at 2.35–2.46 Å
O ×9 at 0.5215 0.3261 0.8243; neighbours 1 P at 1.54 Å, 3 Ca at 2.37–2.86 Å
O ×9 at 0.5065 0.4706 0.8927; neighbours 1 P at 1.53 Å, 3 Ca at 2.36–2.54 Å
O ×3 at 0.6667 0.3333 0.8779; neighbours 1 P at 1.55 Å, 3 Ca at 2.41 Å
O ×9 at 0.3762 0.3098 0.9448; neighbours 1 P at 1.54 Å, 3 Ca at 2.39–2.71 Å
O ×9 at 0.4584 0.0960 0.9509; neighbours 1 P at 1.52 Å, 3 Ca at 2.33–2.79 Å
O ×9 at 0.1385 0.0021 0.9835; neighbours 1 P at 1.55 Å, 3 Ca at 2.39–2.66 Å
O ×9 at 0.6263 0.8033 0.7266; neighbours 1 P at 1.53 Å, 3 Ca at 2.42–2.66 Å
O ×9 at 0.9103 0.8163 0.6934; neighbours 1 P at 1.55 Å, 3 Ca at 2.26–2.40 Å
O ×9 at 0.8183 0.8975 0.7769; neighbours 1 P at 1.54 Å, 3 Ca at 2.27–2.43 Å
Volume 165.6 Å³ per formula unit, formation energy -42.42 eV per formula unit


Crystal structures (±3 kJ/mol per atom)

CaP2O6
Space group Cc (No. 9), 144 atoms in the conventional cell
Cell: a = 13.639 Å, b = 19.892 Å, c = 6.728 Å, β = 94.56 °
Ca ×4 at 0.1739 0.6900 0.6829; neighbours 7 O at 2.29–2.95 Å
Ca ×4 at 0.9160 0.4480 0.2002; neighbours 7 O at 2.33–2.74 Å
Ca ×4 at 0.4174 0.4318 0.1896; neighbours 7 O at 2.28–2.92 Å
Ca ×4 at 0.1594 0.1924 0.7072; neighbours 7 O at 2.30–2.68 Å
P ×4 at 0.0992 0.4452 0.5027; neighbours 4 O at 1.48–1.58 Å
P ×4 at 0.8436 0.2067 0.0254; neighbours 4 O at 1.48–1.59 Å
P ×4 at 0.0667 0.9326 0.5702; neighbours 4 O at 1.48–1.59 Å
P ×4 at 0.7465 0.4297 0.8255; neighbours 4 O at 1.47–1.60 Å
P ×4 at 0.8309 0.3322 0.5350; neighbours 4 O at 1.48–1.59 Å
P ×4 at 0.9793 0.6862 0.3625; neighbours 4 O at 1.48–1.60 Å
P ×4 at 0.2309 0.5547 0.3635; neighbours 4 O at 1.47–1.60 Å
P ×4 at 0.9969 0.8225 0.8339; neighbours 4 O at 1.47–1.60 Å
O ×4 at 0.8626 0.8505 0.3931; neighbours 1 P at 1.48 Å, 2 Ca at 2.28–2.95 Å
O ×4 at 0.7092 0.6201 0.4630; neighbours 1 P at 1.47 Å, 1 Ca at 2.33 Å
O ×4 at 0.9773 0.6185 0.4520; neighbours 1 P at 1.48 Å, 1 Ca at 2.34 Å
O ×4 at 0.8994 0.7283 0.4655; neighbours 2 P at 1.57 Å
O ×4 at 0.8128 0.5157 0.4082; neighbours 1 P at 1.49 Å, 2 Ca at 2.43–2.46 Å
O ×4 at 0.9952 0.1625 0.5506; neighbours 1 P at 1.49 Å, 2 Ca at 2.38–2.47 Å
O ×4 at 0.9371 0.6867 0.1337; neighbours 2 P at 1.59 Å
O ×4 at 0.0762 0.2790 0.8705; neighbours 1 P at 1.49 Å, 2 Ca at 2.38–2.48 Å
O ×4 at 0.1501 0.5150 0.4715; neighbours 2 P at 1.57 Å
O ×4 at 0.0984 0.8874 0.4128; neighbours 1 P at 1.48 Å, 2 Ca at 2.30–2.92 Å
O ×4 at 0.2649 0.3901 0.0017; neighbours 1 P at 1.49 Å, 2 Ca at 2.41–2.49 Å
O ×4 at 0.1660 0.4124 0.6804; neighbours 2 P at 1.58 Å
O ×4 at 0.9991 0.9880 0.4995; neighbours 1 P at 1.49 Å, 2 Ca at 2.38–2.54 Å
O ×4 at 0.8870 0.8056 0.7482; neighbours 2 P at 1.59 Å
O ×4 at 0.2380 0.7250 0.0290; neighbours 1 P at 1.49 Å, 2 Ca at 2.34–2.52 Å
O ×4 at 0.8394 0.6460 0.8258; neighbours 1 P at 1.49 Å, 2 Ca at 2.33–2.68 Å
O ×4 at 0.0121 0.8928 0.7314; neighbours 2 P at 1.58 Å
O ×4 at 0.6575 0.5346 0.1973; neighbours 2 P at 1.59 Å
O ×4 at 0.0652 0.7700 0.7767; neighbours 1 P at 1.47 Å, 1 Ca at 2.30 Å
O ×4 at 0.8041 0.3958 0.6575; neighbours 2 P at 1.57 Å
O ×4 at 0.3067 0.5098 0.2928; neighbours 1 P at 1.47 Å, 1 Ca at 2.31 Å
O ×4 at 0.0998 0.4013 0.3247; neighbours 1 P at 1.48 Å, 2 Ca at 2.32–2.74 Å
O ×4 at 0.9987 0.4625 0.5583; neighbours 1 P at 1.49 Å, 2 Ca at 2.35–2.59 Å
O ×4 at 0.7594 0.2767 0.5544; neighbours 1 P at 1.48 Å, 2 Ca at 2.29–2.68 Å
Volume 113.7 Å³ per formula unit, formation energy -2463 kJ/mol

---

Ca5P3O12
Space group P6_3/m (No. 176), 40 atoms in the conventional cell
Cell: a = 9.481 Å, c = 6.750 Å
Ca ×4 at 0.3333 0.6667 0.0022; neighbours 9 O at 2.39–2.79 Å
Ca ×6 at 0.7476 0.9980 0.7500; neighbours 6 O at 2.32–2.84 Å
P ×6 at 0.5975 0.6288 0.7500; neighbours 4 O at 1.53 Å
O ×6 at 0.6653 0.5124 0.7500; neighbours 1 P at 1.53 Å, 3 Ca at 2.39–2.84 Å
O ×6 at 0.4094 0.5344 0.7500; neighbours 1 P at 1.54 Å, 3 Ca at 2.32–2.43 Å
O ×12 at 0.6532 0.7402 0.9327; neighbours 1 P at 1.54 Å, 3 Ca at 2.32–2.79 Å
Volume 262.7 Å³ per formula unit, formation energy -6174 kJ/mol

---

Ca10P6O25
Space group P3 (No. 143), 41 atoms in the conventional cell
Cell: a = 9.386 Å, c = 6.834 Å
Ca ×1 at 0.0000 0.0000 0.4925; neighbours 9 O at 2.40–2.66 Å
Ca ×1 at 0.6667 0.3333 0.0069; neighbours 9 O at 2.39–2.84 Å
Ca ×1 at 0.6667 0.3333 0.5124; neighbours 9 O at 2.44–2.58 Å
Ca ×1 at 0.0000 0.0000 0.9809; neighbours 6 O at 2.31–2.35 Å
Ca ×3 at 0.3332 0.8950 0.7471; neighbours 7 O at 2.18–2.86 Å
Ca ×3 at 0.3446 0.4014 0.2503; neighbours 7 O at 2.29–3.12 Å
P ×3 at 0.7121 0.0758 0.7516; neighbours 4 O at 1.53 Å
P ×3 at 0.9760 0.2805 0.2503; neighbours 4 O at 1.53–1.55 Å
O ×3 at 0.6108 0.0373 0.5625; neighbours 1 P at 1.54 Å, 3 Ca at 2.29–2.59 Å
O ×3 at 0.1045 0.3712 0.0895; neighbours 1 P at 1.54 Å, 3 Ca at 2.39–3.12 Å
O ×3 at 0.0740 0.3103 0.4397; neighbours 1 P at 1.53 Å, 3 Ca at 2.36–2.66 Å
O ×3 at 0.5940 0.0075 0.9259; neighbours 1 P at 1.53 Å, 3 Ca at 2.30–2.84 Å
O ×3 at 0.8099 0.2643 0.7707; neighbours 1 P at 1.54 Å, 3 Ca at 2.39–2.49 Å
O ×3 at 0.8817 0.0924 0.2162; neighbours 1 P at 1.55 Å, 3 Ca at 2.31–2.55 Å
O ×3 at 0.8237 0.0006 0.7456; neighbours 1 P at 1.53 Å, 3 Ca at 2.31–2.86 Å
O ×3 at 0.8530 0.3432 0.2570; neighbours 1 P at 1.54 Å, 3 Ca at 2.41–2.58 Å
O ×1 at 0.3333 0.6667 0.6867; neighbours 3 Ca at 2.18 Å
Volume 521.4 Å³ per formula unit, formation energy -12895 kJ/mol